Relaxed crystal structure (calculated, machine-learned potential, ±3 kJ/mol per atom)

Bi12GeO20
Space group I23 (No. 197), 66 atoms in the conventional cell
Cell: a = 10.087 Å
Ge ×2 at 0.0000 0.0000 0.0000; neighbours 4 O at 1.76 Å
Bi ×24 at 0.6814 0.1755 0.0157; neighbours 5 O at 2.07–2.60 Å
O ×8 at 0.1010 0.8990 0.8990; neighbours 1 Ge at 1.76 Å, 3 Bi at 2.60 Å
O ×8 at 0.8053 0.1947 0.1947; neighbours 3 Bi at 2.20 Å
O ×24 at 0.7480 0.1343 0.4864; neighbours 3 Bi at 2.07–2.60 Å
Volume 513.2 Å³ per formula unit, formation energy −4117 kJ/mol